Reaction energies between solids at 0 K (computed)

2 AlCl3 + Ga2Te3 -> Al2Te3 + 2 GaCl3
Formation energies (kcal/mol): AlCl3 -170; Ga2Te3 -47; Al2Te3 -65; GaCl3 -125.
ΔE = 1×(-65) + 2×(-125) − 2×(-170) − 1×(-47) = 72 ± 9 kcal/mol

6 CsI + Y2O3 -> 3 Cs2O + 2 YI3
Formation energies (kcal/mol): CsI -83.2; Y2O3 -459.8; Cs2O -81.1; YI3 -150.9.
ΔE = 3×(-81.1) + 2×(-150.9) − 6×(-83.2) − 1×(-459.8) ≈ 414 ± 7 kcal/mol

2 Rb2Te + ZrCl4 -> 4 RbCl + ZrTe2
Formation energies (kcal/mol): Rb2Te -81; ZrCl4 -236; RbCl -104; ZrTe2 -71.
ΔE = 4×(-104) + 1×(-71) − 2×(-81) − 1×(-236) = -89 ± 8 kcal/mol

3 BeTe + Ga2S3 -> 3 BeS + Ga2Te3
Formation energies (kcal/mol): BeTe -26; Ga2S3 -100; BeS -62; Ga2Te3 -47.
ΔE = 3×(-62) + 1×(-47) − 3×(-26) − 1×(-100) = -55 ± 8 kcal/mol

ScN + LuCl3 -> ScCl3 + LuN
Formation energies (kcal/mol): ScN -98.5; LuCl3 -227.8; ScCl3 -227.3; LuN -92.4.
ΔE = 1×(-227.3) + 1×(-92.4) − 1×(-98.5) − 1×(-227.8) ≈ 7 ± 5 kcal/mol

4 YN + 3 ZrS2 -> 2 Y2S3 + Zr3N4
Formation energies (kcal/mol): YN -88.9; ZrS2 -120.6; Y2S3 -280.9; Zr3N4 -271.7.
ΔE = 2×(-280.9) + 1×(-271.7) − 4×(-88.9) − 3×(-120.6) ≈ -116 ± 13 kcal/mol

3 CdS + 2 LaI3 -> 3 CdI2 + La2S3
Formation energies (kcal/mol): CdS -36.9; LaI3 -160.9; CdI2 -49.1; La2S3 -287.1.
ΔE = 3×(-49.1) + 1×(-287.1) − 3×(-36.9) − 2×(-160.9) ≈ -2 ± 7 kcal/mol

3 AgCl + ScI3 -> 3 AgI + ScCl3
Formation energies (kcal/mol): AgCl -30.5; ScI3 -119.8; AgI -14.9; ScCl3 -227.3.
ΔE = 3×(-14.9) + 1×(-227.3) − 3×(-30.5) − 1×(-119.8) ≈ -61 ± 1.7 kcal/mol

2 BeS + HfSe2 -> 2 BeSe + HfS2
Formation energies (kcal/mol): BeS -62; HfSe2 -106; BeSe -49; HfS2 -123.
ΔE = 2×(-49) + 1×(-123) − 2×(-62) − 1×(-106) = 9 ± 5 kcal/mol

3 MgO + 2 GaCl3 -> 3 MgCl2 + Ga2O3
Formation energies (kcal/mol): MgO -144.29; GaCl3 -124.78; MgCl2 -153.81; Ga2O3 -262.62.
ΔE = 3×(-153.81) + 1×(-262.62) − 3×(-144.29) − 2×(-124.78) ≈ -42 ± 5 kcal/mol


CaTe + SrCl2 -> CaCl2 + SrTe
Formation energies (eV): CaTe -3.788; SrCl2 -8.679; CaCl2 -8.300; SrTe -4.043.
ΔE = 1×(-8.300) + 1×(-4.043) − 1×(-3.788) − 1×(-8.679) ≈ 0.12 ± 0.15 eV

3 CaS + Cd3N2 -> Ca3N2 + 3 CdS
Formation energies (eV): CaS -4.9252; Cd3N2 2.3678; Ca3N2 -4.2157; CdS -1.6016.
ΔE = 1×(-4.2157) + 3×(-1.6016) − 3×(-4.9252) − 1×(2.3678) ≈ 3.39 ± 0.4 eV

3 ZnBr2 + 2 LaF3 -> 3 ZnF2 + 2 LaBr3
Formation energies (eV): ZnBr2 -3.321; LaF3 -17.874; ZnF2 -8.007; LaBr3 -9.172.
ΔE = 3×(-8.007) + 2×(-9.172) − 3×(-3.321) − 2×(-17.874) ≈ 3.35 ± 0.12 eV

BeTe + MgO -> BeO + MgTe
Formation energies (eV): BeTe -1.117; MgO -6.257; BeO -6.330; MgTe -2.151.
ΔE = 1×(-6.330) + 1×(-2.151) − 1×(-1.117) − 1×(-6.257) ≈ -1.11 ± 0.12 eV

BeBr2 + BaS -> BeS + BaBr2
Formation energies (eV): BeBr2 -3.67; BaS -4.91; BeS -2.67; BaBr2 -7.75.
ΔE = 1×(-2.67) + 1×(-7.75) − 1×(-3.67) − 1×(-4.91) = -1.84 ± 0.11 eV

BeCl2 + SrO -> BeO + SrCl2
Formation energies (eV): BeCl2 -5.19; SrO -6.15; BeO -6.33; SrCl2 -8.68.
ΔE = 1×(-6.33) + 1×(-8.68) − 1×(-5.19) − 1×(-6.15) = -3.67 ± 0.08 eV


2 KI + BeF2 → 2 KF + BeI2
Formation energies (kJ/mol): KI -328.7; BeF2 -1035.1; KF -568.1; BeI2 -210.0.
ΔE = 2×(-568.1) + 1×(-210.0) − 2×(-328.7) − 1×(-1035.1) ≈ 346 ± 5 kJ/mol

LiI + NaCl → LiCl + NaI
Formation energies (kJ/mol): LiI -272; NaCl -413; LiCl -410; NaI -290.
ΔE = 1×(-410) + 1×(-290) − 1×(-272) − 1×(-413) = -15 ± 3 kJ/mol


2 Nd2O3 + 3 HfTe2 ⟶ 2 Nd2Te3 + 3 HfO2   -133 ± 13 kcal/mol
2 YBr3 + Gd2S3 ⟶ Y2S3 + 2 GdBr3   6 ± 7 kcal/mol
2 NaF + BeBr2 ⟶ 2 NaBr + BeF2   -57 ± 1.2 kcal/mol
Gd2S3 + Lu2Te3 ⟶ Gd2Te3 + Lu2S3   -1 ± 7 kcal/mol